ZnGeN2 polymorphs (computed, ±0.6 kcal/mol)

A) P3m1, 46.0 Å³ per formula unit, relative energy 21.4 kcal/mol
   Zn: 4 N at 1.96–2.10 Å
   Ge: 4 N at 1.77–1.96 Å
   N: 3 Ge at 1.96 Å, 1 Zn at 2.10 Å
   N: 1 Ge at 1.77 Å, 3 Zn at 1.96 Å

B) Pna2_1, 45.3 Å³ per formula unit, relative energy 0.0 kcal/mol
   Zn: 4 N at 2.03–2.05 Å
   Ge: 4 N at 1.85 Å
   N: 2 Ge at 1.86 Å, 2 Zn at 2.05 Å
   N: 2 Ge at 1.85 Å, 2 Zn at 2.03–2.05 Å

C) P2_1/c, 47.7 Å³ per formula unit, relative energy 8.2 kcal/mol
   Zn: 4 N at 1.98–2.08 Å
   Ge: 4 N at 1.84–1.89 Å, 1 Ge at 2.68 Å
   N: 2 Ge at 1.87–1.89 Å, 2 Zn at 1.98 Å
   N: 2 Ge at 1.84 Å, 2 Zn at 2.08 Å